Relaxed crystal structures (computed, from a machine-learned potential, ±0.05 eV per atom)

HI3O8
Space group P2_1/c (No. 14), 48 atoms in the conventional cell
Cell: a = 7.567 Å, b = 7.599 Å, c = 13.316 Å, β = 123.45 °
H ×4 at 0.8799 0.4067 0.8901; neighbours 1 O at 1.01 Å
I ×4 at 0.1484 0.1966 0.9123; neighbours 4 O at 1.78–2.30 Å
I ×4 at 0.2281 0.7289 0.8984; neighbours 3 O at 1.79–1.92 Å
I ×4 at 0.5536 0.0388 0.7964; neighbours 3 O at 1.79–1.85 Å
O ×4 at 0.3862 0.3009 0.9478; neighbours 1 I at 1.78 Å
O ×4 at 0.0335 0.4126 0.9173; neighbours 1 H at 1.01 Å, 1 I at 1.88 Å
O ×4 at 0.1475 0.8243 0.9896; neighbours 1 I at 1.79 Å
O ×4 at 0.3039 0.9369 0.8670; neighbours 1 I at 1.81 Å
O ×4 at 0.9454 0.7345 0.7575; neighbours 2 I at 1.92–1.98 Å
O ×4 at 0.6288 0.4323 0.8435; neighbours 1 I at 1.79 Å
O ×4 at 0.6846 0.8366 0.8831; neighbours 2 I at 1.85–2.30 Å
O ×4 at 0.7550 0.1054 0.7697; neighbours 1 I at 1.82 Å
Volume 159.7 Å³ per formula unit, formation energy −4.17 eV per formula unit

---

H5IO6
Space group P2_1 (No. 4), 48 atoms in the conventional cell
Cell: a = 4.839 Å, b = 18.316 Å, c = 5.301 Å, β = 111.46 °
H ×2 at 0.7834 0.5519 0.9254; neighbours 1 O at 0.99 Å
H ×2 at 0.9485 0.9924 0.5962; neighbours 1 O at 0.99 Å
H ×2 at 0.2371 0.6089 0.5172; neighbours 1 O at 1.02 Å
H ×2 at 0.5623 0.9932 0.8954; neighbours 1 O at 1.00 Å
H ×2 at 0.2738 0.9349 0.4007; neighbours 1 O at 0.99 Å
H ×2 at 0.8690 0.6880 0.1625; neighbours 1 O at 0.99 Å
H ×2 at 0.3630 0.7970 0.6584; neighbours 1 O at 0.99 Å
H ×2 at 0.7429 0.8615 0.1226; neighbours 1 O at 1.00 Å
H ×2 at 0.5300 0.7092 0.3818; neighbours 1 O at 0.98 Å
H ×2 at 0.0264 0.7768 0.8766; neighbours 1 O at 0.98 Å
I ×2 at 0.2484 0.6182 0.0537; neighbours 6 O at 1.78–1.90 Å
I ×2 at 0.7400 0.8715 0.5733; neighbours 6 O at 1.79–1.90 Å
O ×2 at 0.5131 0.5413 0.0691; neighbours 1 H at 1.00 Å, 1 I at 1.89 Å
O ×2 at 0.0099 0.9440 0.5537; neighbours 1 H at 0.99 Å, 1 I at 1.89 Å
O ×2 at 0.1799 0.5757 0.3521; neighbours 1 H at 1.02 Å, 1 I at 1.90 Å
O ×2 at 0.6840 0.9119 0.8595; neighbours 1 I at 1.79 Å
O ×2 at 0.9256 0.5616 0.8357; neighbours 1 H at 0.99 Å, 1 I at 1.88 Å
O ×2 at 0.4223 0.9229 0.3202; neighbours 1 H at 0.99 Å, 1 I at 1.88 Å
O ×2 at 0.0146 0.6995 0.0781; neighbours 1 H at 0.99 Å, 1 I at 1.90 Å
O ×2 at 0.5113 0.7875 0.5749; neighbours 1 H at 0.99 Å, 1 I at 1.90 Å
O ×2 at 0.3015 0.6580 0.7693; neighbours 1 I at 1.78 Å
O ×2 at 0.7976 0.8270 0.2799; neighbours 1 H at 1.00 Å, 1 I at 1.87 Å
O ×2 at 0.5883 0.6661 0.3019; neighbours 1 H at 0.98 Å, 1 I at 1.90 Å
O ×2 at 0.0825 0.8188 0.7895; neighbours 1 H at 0.98 Å, 1 I at 1.90 Å
Volume 109.3 Å³ per formula unit, formation energy −8.63 eV per formula unit

---

HIO4
Space group C2 (No. 5), 24 atoms in the conventional cell
Cell: a = 9.231 Å, b = 6.252 Å, c = 4.924 Å, β = 95.26 °
H ×4 at 0.2825 0.2253 0.2765; neighbours 1 O at 1.01 Å
I ×2 at 0.5000 0.6571 0.0000; neighbours 6 O at 1.76–2.04 Å, 2 I at 3.05 Å
I ×2 at 0.5000 0.3698 0.5000; neighbours 6 O at 1.83–1.94 Å, 2 I at 3.05 Å
O ×4 at 0.8860 0.0915 0.3047; neighbours 2 I at 1.94 Å
O ×4 at 0.1083 0.9081 0.1963; neighbours 2 I at 1.89–2.04 Å
O ×4 at 0.3770 0.1592 0.3585; neighbours 1 H at 1.01 Å, 1 I at 1.83 Å
O ×4 at 0.6328 0.8328 0.1539; neighbours 1 I at 1.76 Å
Volume 70.7 Å³ per formula unit, formation energy −1.57 eV per formula unit

---

H5IO6
Space group P2_1 (No. 4), 48 atoms in the conventional cell
Cell: a = 4.916 Å, b = 18.294 Å, c = 5.258 Å, β = 112.42 °
H ×2 at 0.5642 0.5008 0.9009; neighbours 1 O at 1.00 Å
H ×2 at 0.0620 0.0063 0.4109; neighbours 1 O at 0.99 Å
H ×2 at 0.7734 0.3855 0.4779; neighbours 1 O at 1.02 Å
H ×2 at 0.2286 0.4437 0.0844; neighbours 1 O at 0.98 Å
H ×2 at 0.7461 0.0620 0.6116; neighbours 1 O at 0.98 Å
H ×2 at 0.0324 0.2638 0.0246; neighbours 1 O at 0.98 Å
H ×2 at 0.5314 0.2426 0.5234; neighbours 1 O at 0.99 Å
H ×2 at 0.2786 0.1374 0.8791; neighbours 1 O at 1.00 Å
H ×2 at 0.3102 0.3121 0.7653; neighbours 1 O at 0.98 Å
H ×2 at 0.8301 0.1946 0.2858; neighbours 1 O at 0.99 Å
I ×2 at 0.7689 0.3778 0.9436; neighbours 6 O at 1.78–1.91 Å
I ×2 at 0.2837 0.1248 0.4256; neighbours 6 O at 1.79–1.90 Å
O ×2 at 0.4960 0.4517 0.9338; neighbours 1 H at 1.00 Å, 1 I at 1.89 Å
O ×2 at 0.0069 0.0557 0.4496; neighbours 1 H at 0.99 Å, 1 I at 1.90 Å
O ×2 at 0.8114 0.4213 0.6357; neighbours 1 H at 1.02 Å, 1 I at 1.89 Å
O ×2 at 0.3180 0.0836 0.1306; neighbours 1 I at 1.79 Å
O ×2 at 0.0756 0.4391 0.1614; neighbours 1 H at 0.98 Å, 1 I at 1.88 Å
O ×2 at 0.5871 0.0689 0.6796; neighbours 1 H at 0.98 Å, 1 I at 1.88 Å
O ×2 at 0.0349 0.3063 0.9103; neighbours 1 H at 0.98 Å, 1 I at 1.90 Å
O ×2 at 0.5473 0.1996 0.4168; neighbours 1 H at 0.99 Å, 1 I at 1.90 Å
O ×2 at 0.7312 0.3345 0.2313; neighbours 1 I at 1.78 Å
O ×2 at 0.2412 0.1727 0.7227; neighbours 1 H at 1.00 Å, 1 I at 1.87 Å
O ×2 at 0.4572 0.3225 0.6848; neighbours 1 H at 0.98 Å, 1 I at 1.91 Å
O ×2 at 0.9711 0.1848 0.1978; neighbours 1 H at 0.99 Å, 1 I at 1.90 Å
Volume 109.3 Å³ per formula unit, formation energy −8.70 eV per formula unit

---

H5IO6
Space group P1 (No. 1), 48 atoms in the conventional cell
Cell: a = 4.764 Å, b = 5.416 Å, c = 18.055 Å, α = 89.21 °, β = 88.56 °, γ = 74.10 °
H ×1 at 0.2339 0.1088 0.4978; neighbours 1 O at 1.02 Å
H ×1 at 0.8742 0.7768 0.0446; neighbours 1 O at 1.00 Å
H ×1 at 0.6102 0.7114 0.5549; neighbours 1 O at 1.02 Å
H ×1 at 0.2674 0.3928 0.0015; neighbours 1 O at 1.02 Å
H ×1 at 0.8623 0.8341 0.4707; neighbours 1 O at 1.04 Å
H ×1 at 0.4470 0.2780 0.1107; neighbours 1 O at 1.01 Å
H ×1 at 0.0420 0.2356 0.6112; neighbours 1 O at 1.00 Å
H ×1 at 0.6490 0.6468 0.9631; neighbours 1 O at 1.04 Å
H ×1 at 0.5750 0.3043 0.4426; neighbours 1 O at 0.98 Å
H ×1 at 0.9304 0.1972 0.9454; neighbours 1 O at 0.99 Å
H ×1 at 0.6561 0.9845 0.3119; neighbours 1 O at 0.98 Å
H ×1 at 0.9479 0.9046 0.1747; neighbours 1 O at 0.99 Å
H ×1 at 0.4433 0.8755 0.6920; neighbours 1 O at 0.99 Å
H ×1 at 0.8858 0.4369 0.8009; neighbours 1 O at 0.99 Å
H ×1 at 0.3055 0.3444 0.3073; neighbours 1 O at 0.98 Å
H ×1 at 0.4683 0.9227 0.8665; neighbours 1 O at 0.99 Å
H ×1 at 0.2440 0.8548 0.2725; neighbours 1 O at 1.00 Å
H ×1 at 0.8299 0.5687 0.1948; neighbours 1 O at 0.97 Å
H ×1 at 0.7926 0.0904 0.7121; neighbours 1 O at 0.97 Å
H ×1 at 0.2544 0.6393 0.7737; neighbours 1 O at 1.02 Å
I ×1 at 0.0226 0.1159 0.3766; neighbours 6 O at 1.83–1.89 Å
I ×1 at 0.4267 0.7463 0.1142; neighbours 6 O at 1.79–1.95 Å
I ×1 at 0.0506 0.7666 0.6202; neighbours 6 O at 1.79–1.94 Å
I ×1 at 0.4858 0.3567 0.8760; neighbours 6 O at 1.85–1.88 Å
O ×1 at 0.3089 0.1221 0.4451; neighbours 1 H at 1.02 Å, 1 I at 1.87 Å
O ×1 at 0.7382 0.6666 0.0398; neighbours 1 H at 1.00 Å, 1 I at 1.94 Å
O ×1 at 0.7674 0.8051 0.5449; neighbours 1 H at 1.02 Å, 1 I at 1.91 Å
O ×1 at 0.1981 0.3761 0.9495; neighbours 1 H at 1.02 Å, 1 I at 1.87 Å
O ×1 at 0.9343 0.8321 0.4159; neighbours 1 H at 1.04 Å, 1 I at 1.83 Å
O ×1 at 0.3492 0.4367 0.0817; neighbours 1 H at 1.01 Å, 1 I at 1.92 Å
O ×1 at 0.1146 0.0793 0.5796; neighbours 1 H at 1.00 Å, 1 I at 1.93 Å
O ×1 at 0.5877 0.6461 0.9085; neighbours 1 H at 1.04 Å, 1 I at 1.87 Å
O ×1 at 0.7515 0.3613 0.4326; neighbours 1 H at 0.98 Å, 1 I at 1.87 Å
O ×1 at 0.1590 0.9158 0.0505; neighbours 1 I at 1.79 Å
O ×1 at 0.3497 0.6005 0.5618; neighbours 1 I at 1.79 Å
O ×1 at 0.7568 0.1358 0.9376; neighbours 1 H at 0.99 Å, 1 I at 1.88 Å
O ×1 at 0.7515 0.1216 0.3016; neighbours 1 H at 0.98 Å, 1 I at 1.89 Å
O ×1 at 0.1272 0.7786 0.1919; neighbours 1 H at 0.99 Å, 1 I at 1.95 Å
O ×1 at 0.2745 0.8073 0.7046; neighbours 1 H at 0.99 Å, 1 I at 1.93 Å
O ×1 at 0.7469 0.3332 0.7955; neighbours 1 H at 0.99 Å, 1 I at 1.87 Å
O ×1 at 0.1017 0.3925 0.3242; neighbours 1 H at 0.98 Å, 1 I at 1.88 Å
O ×1 at 0.5585 0.0021 0.1498; neighbours 1 I at 1.80 Å
O ×1 at 0.9628 0.4968 0.6627; neighbours 1 I at 1.79 Å
O ×1 at 0.3899 0.0786 0.8359; neighbours 1 H at 0.99 Å, 1 I at 1.85 Å
O ×1 at 0.3233 0.8897 0.3207; neighbours 1 H at 1.00 Å, 1 I at 1.89 Å
O ×1 at 0.6599 0.5109 0.1830; neighbours 1 H at 0.97 Å, 1 I at 1.91 Å
O ×1 at 0.7262 0.9943 0.6744; neighbours 1 H at 0.97 Å, 1 I at 1.94 Å
O ×1 at 0.1865 0.5681 0.8213; neighbours 1 H at 1.02 Å, 1 I at 1.86 Å
Volume 112.0 Å³ per formula unit, formation energy −8.27 eV per formula unit

---

RbH2I3O9
Space group P1 (No. 1), 30 atoms in the conventional cell
Cell: a = 7.410 Å, b = 7.514 Å, c = 8.169 Å, α = 77.83 °, β = 84.72 °, γ = 82.50 °
Rb ×1 at 0.2773 0.1759 0.1975; neighbours 10 O at 2.91–3.43 Å
Rb ×1 at 0.5560 0.8101 0.4965; neighbours 10 O at 2.86–3.46 Å
H ×1 at 0.9966 0.5791 0.0111; neighbours 1 O at 0.99 Å
H ×1 at 0.4432 0.4869 0.8781; neighbours 1 O at 0.99 Å
H ×1 at 0.4046 0.0487 0.8353; neighbours 1 O at 1.00 Å
H ×1 at 0.8401 0.4103 0.6754; neighbours 1 O at 1.00 Å
I ×1 at 0.8182 0.1225 0.9967; neighbours 3 O at 1.80–1.82 Å
I ×1 at 0.0263 0.8648 0.6821; neighbours 3 O at 1.81 Å
I ×1 at 0.0631 0.6792 0.2562; neighbours 4 O at 1.78–2.36 Å
I ×1 at 0.5767 0.6904 0.0097; neighbours 3 O at 1.79–1.91 Å
I ×1 at 0.2551 0.3277 0.6621; neighbours 3 O at 1.79–1.90 Å
I ×1 at 0.7691 0.3121 0.4308; neighbours 4 O at 1.78–2.41 Å
O ×1 at 0.8745 0.1986 0.1800; neighbours 2 I at 1.81–2.41 Å, 1 Rb at 2.98 Å
O ×1 at 0.0198 0.9609 0.9883; neighbours 1 I at 1.80 Å, 1 Rb at 3.43 Å
O ×1 at 0.6529 0.9676 0.0983; neighbours 1 I at 1.82 Å, 2 Rb at 3.14–3.27 Å
O ×1 at 0.8270 0.0292 0.6961; neighbours 1 I at 1.81 Å, 1 Rb at 3.46 Å
O ×1 at 0.1891 0.0164 0.5751; neighbours 1 I at 1.81 Å, 2 Rb at 3.03–3.11 Å
O ×1 at 0.9573 0.7872 0.5034; neighbours 2 I at 1.82–2.36 Å, 1 Rb at 2.96 Å
O ×1 at 0.2815 0.7568 0.2472; neighbours 1 I at 1.78 Å, 2 Rb at 3.09–3.12 Å
O ×1 at 0.1023 0.4587 0.3973; neighbours 1 I at 1.81 Å, 1 Rb at 3.04 Å
O ×1 at 0.1128 0.5647 0.0669; neighbours 1 H at 0.99 Å, 1 I at 1.91 Å, 1 Rb at 3.03 Å
O ×1 at 0.8004 0.6542 0.9102; neighbours 1 I at 1.79 Å
O ×1 at 0.4557 0.8295 0.8397; neighbours 1 I at 1.79 Å, 1 Rb at 2.86 Å
O ×1 at 0.5077 0.4619 0.9835; neighbours 1 H at 0.99 Å, 1 I at 1.91 Å, 1 Rb at 3.07 Å
O ×1 at 0.3262 0.5361 0.6930; neighbours 1 I at 1.79 Å, 1 Rb at 2.96 Å
O ×1 at 0.0348 0.3433 0.7725; neighbours 1 I at 1.79 Å
O ×1 at 0.3815 0.1809 0.8445; neighbours 1 H at 1.00 Å, 1 I at 1.90 Å, 1 Rb at 2.91 Å
O ×1 at 0.5504 0.2338 0.4415; neighbours 1 I at 1.78 Å, 2 Rb at 3.10–3.12 Å
O ×1 at 0.7315 0.5313 0.2906; neighbours 1 I at 1.80 Å, 1 Rb at 3.05 Å
O ×1 at 0.7220 0.4215 0.6229; neighbours 1 H at 1.00 Å, 1 I at 1.90 Å, 1 Rb at 3.02 Å
Volume 219.9 Å³ per formula unit, formation energy −10.63 eV per formula unit